# Mixtures of solids and their lowest-energy products at 0 K (calculated)

YBr3 + Ho: no products of lower energy found
3 IrS2 + 4 Al → 3 Ir + 2 Al2S3   −878 ± 40 kJ/mol
2 TmBr3 + 3 Sr → 2 Tm + 3 SrBr2   −573 ± 20 kJ/mol
CsCl + TaCl5 → CsTaCl6   −73 ± 6 kJ/mol
YBr3 + ZnBr2: no products of lower energy found
Rh2Se3 + 3 Cd → 2 Rh + 3 CdSe   −192 ± 30 kJ/mol


2 AlN + Ca3N2 -> Ca3Al2N4   -0.73 ± 0.3 eV
EuI2 + Ta: no products of lower energy found
GeF4 + Hg: no products of lower energy found
PaBr5 + Tl -> PaBr4 + TlBr   -0.91 ± 0.14 eV
ZnO + BeO: no products of lower energy found
ErCl3 + Zn: no products of lower energy found